## Relaxed crystal structures (calculated, ±0.05 eV/atom)

YSi2
Space group P6/mmm (No. 191), 3 atoms in the conventional cell
Cell: a = 4.070 Å, c = 3.923 Å
Y ×1 at 0.0000 0.0000 0.0000; neighbours 12 Si at 3.06 Å, 8 Y at 3.92–4.07 Å
Si ×2 at 0.3333 0.6667 0.5000; neighbours 3 Si at 2.35 Å, 6 Y at 3.06 Å
Volume 56.3 Å³ per formula unit, formation energy -0.536 eV/atom

Tm5Pt4
Space group Pnma (No. 62), 36 atoms in the conventional cell
Cell: a = 7.324 Å, b = 14.355 Å, c = 7.423 Å
Tm ×8 at 0.1534 0.6224 0.1664; neighbours 6 Pt at 2.78–2.95 Å, 10 Tm at 3.33–4.02 Å
Tm ×8 at 0.9961 0.5931 0.6791; neighbours 7 Pt at 2.92–3.23 Å, 11 Tm at 3.48–4.51 Å
Tm ×4 at 0.3165 0.7500 0.5083; neighbours 6 Pt at 2.76–3.10 Å, 8 Tm at 3.33–3.49 Å
Pt ×8 at 0.1846 0.4592 0.9663; neighbours 8 Tm at 2.78–3.18 Å, 1 Pt at 2.99 Å
Pt ×4 at 0.9498 0.7500 0.3877; neighbours 1 Pt at 2.73 Å, 8 Tm at 2.83–3.14 Å
Pt ×4 at 0.1819 0.7500 0.8560; neighbours 1 Pt at 2.73 Å, 8 Tm at 2.76–3.23 Å
Volume 195.1 Å³ per formula unit, formation energy -1.158 eV/atom

Li2TiB2O6
Space group P-1 (No. 2), 22 atoms in the conventional cell
Cell: a = 5.008 Å, b = 5.883 Å, c = 8.082 Å, α = 76.33 °, β = 87.50 °, γ = 89.18 °
Li ×2 at 0.3212 0.1853 0.1125; neighbours 4 O at 1.80–2.06 Å
Li ×2 at 0.1538 0.0047 0.7088; neighbours 4 O at 1.84–2.03 Å
Ti ×2 at 0.3477 0.5112 0.7510; neighbours 5 O at 1.83–2.14 Å
B ×2 at 0.8352 0.3442 0.9418; neighbours 3 O at 1.36–1.39 Å
B ×2 at 0.3505 0.8148 0.4042; neighbours 3 O at 1.31–1.41 Å
O ×2 at 0.3057 0.5009 0.1821; neighbours 1 B at 1.39 Å, 1 Ti at 1.84 Å, 1 Li at 2.06 Å
O ×2 at 0.7275 0.2362 0.4219; neighbours 1 B at 1.41 Å, 1 Ti at 1.83 Å, 1 Li at 2.03 Å
O ×2 at 0.1067 0.3227 0.9109; neighbours 1 B at 1.38 Å, 1 Ti at 1.89 Å, 1 Li at 1.99 Å
O ×2 at 0.7150 0.2413 0.0948; neighbours 1 B at 1.36 Å, 2 Li at 2.00 Å, 1 Ti at 2.14 Å
O ×2 at 0.2094 0.9471 0.2852; neighbours 1 B at 1.31 Å, 2 Li at 1.80–1.84 Å
O ×2 at 0.4001 0.2810 0.6331; neighbours 1 B at 1.41 Å, 1 Ti at 1.84 Å, 1 Li at 2.01 Å
Volume 115.6 Å³ per formula unit, formation energy -2.732 eV/atom

PbTb6Se10
Space group P1 (No. 1), 68 atoms in the conventional cell
Cell: a = 7.516 Å, b = 7.527 Å, c = 31.101 Å, α = 94.65 °, β = 94.55 °, γ = 109.65 °
Tb: neighbours 8 Se at 2.82–3.32 Å
Pb: neighbours 8 Se at 2.86–3.33 Å
Se: neighbours 4 to 6 Tb at 2.82–3.32 Å, 0 to 2 Pb at 2.86–3.33 Å
Volume 410.2 Å³ per formula unit, formation energy -1.936 eV/atom

DyI3O9
Space group P2_1/c (No. 14), 52 atoms in the conventional cell
Cell: a = 7.053 Å, b = 8.444 Å, c = 13.286 Å, β = 99.55 °
Dy ×4 at 0.8287 0.7450 0.8547; neighbours 8 O at 2.24–2.53 Å
I ×4 at 0.3306 0.9594 0.8578; neighbours 3 O at 1.78–1.81 Å
I ×4 at 0.8355 0.2086 0.8883; neighbours 3 O at 1.80 Å
I ×4 at 0.2702 0.0204 0.3908; neighbours 3 O at 1.79–1.82 Å
O ×4 at 0.1536 0.9723 0.1832; neighbours 1 I at 1.81 Å, 1 Dy at 2.45 Å
O ×4 at 0.6769 0.5770 0.9774; neighbours 1 I at 1.79 Å, 1 Dy at 2.53 Å
O ×4 at 0.7710 0.7906 0.6751; neighbours 1 I at 1.82 Å, 1 Dy at 2.38 Å
O ×4 at 0.1499 0.6926 0.3244; neighbours 1 I at 1.81 Å, 1 Dy at 2.42 Å
O ×4 at 0.9793 0.4728 0.1115; neighbours 1 I at 1.80 Å, 1 Dy at 2.28 Å
O ×4 at 0.6581 0.5319 0.7689; neighbours 1 I at 1.81 Å, 1 Dy at 2.35 Å
O ×4 at 0.5328 0.8304 0.8667; neighbours 1 I at 1.78 Å, 1 Dy at 2.24 Å
O ×4 at 0.9660 0.8323 0.0112; neighbours 1 I at 1.80 Å, 1 Dy at 2.27 Å
O ×4 at 0.3654 0.6693 0.5477; neighbours 1 I at 1.80 Å
Volume 195.1 Å³ per formula unit, formation energy -1.103 eV/atom

Ca14Mg3La6Ti17O60
Space group P1 (No. 1), 100 atoms in the conventional cell
Cell: a = 5.416 Å, b = 5.470 Å, c = 38.542 Å, α = 89.96 °, β = 89.97 °, γ = 89.92 °
Ca: neighbours 10 O at 2.31–3.14 Å
La: neighbours 12 O at 2.36–3.35 Å
Mg: neighbours 6 O at 2.01–2.14 Å
Ti: neighbours 6 O at 1.80–2.16 Å
O: neighbours 1 to 2 Ti at 1.80–2.16 Å, 0 to 4 Ca at 2.31–3.14 Å, 0 to 4 La at 2.36–3.35 Å, 0 to 1 Mg at 2.01–2.14 Å
Volume 1141.8 Å³ per formula unit, formation energy -3.494 eV/atom